Crystal structure (computed, ±1.2 kcal/mol per atom)

TmPtBi
Space group F-43m (No. 216), 12 atoms in the conventional cell
Cell: a = 6.586 Å
Tm ×4; neighbours 4 Pt at 2.85 Å, 6 Bi at 3.29 Å, 12 Tm at 4.66 Å
Bi ×4; neighbours 4 Pt at 2.85 Å, 6 Tm at 3.29 Å
Pt ×4; neighbours 4 Tm at 2.85 Å, 4 Bi at 2.85 Å
Volume 71.4 Å³ per formula unit, formation energy -74 kcal/mol
Same arrangement of atoms: YPdSb, TmNiBi, TbAuPb, SmAuSn

* * *

Crystal structures (±0.07 eV per atom)

Y5Pt2Bi
Space group I4/mcm (No. 140), 32 atoms in the conventional cell
Cell: a = 7.776 Å, c = 13.491 Å
Y ×4 at 0.5000 0.5000 0.0000
Y ×16 at 0.6553 0.1553 0.1378
Bi ×4 at 0.5000 0.5000 0.2500
Pt ×8 at 0.1389 0.6389 0.0000
Volume 203.9 Å³ per formula unit, formation energy -7.82 eV per formula unit

YPtBi
Space group F-43m (No. 216), 12 atoms in the conventional cell
Cell: a = 6.624 Å
Y ×4 at 0.7500 0.2500 0.2500
Bi ×4 at 0.2500 0.7500 0.7500
Pt ×4 at 0.5000 0.5000 0.5000
Volume 72.7 Å³ per formula unit, formation energy -3.27 eV per formula unit

YbPtBi
Space group F-43m (No. 216), 12 atoms in the conventional cell
Cell: a = 6.586 Å
Yb ×4 at 0.7500 0.7500 0.7500
Bi ×4 at 0.2500 0.7500 0.7500
Pt ×4 at 0.5000 0.5000 0.5000
Volume 71.4 Å³ per formula unit, formation energy -2.57 eV per formula unit

PuBi
Space group Fm-3m (No. 225), 8 atoms in the conventional cell
Cell: a = 6.359 Å
Pu ×4 at 0.0000 0.5000 0.5000
Bi ×4 at 0.5000 0.0000 0.0000
Volume 64.3 Å³ per formula unit, formation energy -1.53 eV per formula unit